Relaxed crystal structure (calculated, ±0.7 kcal/mol per atom)

PtS2Cl6
Space group P-1 (No. 2), 9 atoms in the conventional cell
Cell: a = 4.495 Å, b = 6.548 Å, c = 8.095 Å, α = 104.05 °, β = 96.91 °, γ = 95.83 °
Pt ×1 at 0.5000 0.5000 0.5000; neighbours 2 S at 2.27 Å, 2 Cl at 2.30 Å
S ×2 at 0.1892 0.2530 0.2871; neighbours 2 Cl at 2.01 Å, 1 Pt at 2.27 Å
Cl ×2 at 0.5939 0.0050 0.7239; neighbours 1 S at 2.02 Å
Cl ×2 at 0.1994 0.3660 0.6701; neighbours 1 Pt at 2.30 Å
Cl ×2 at 0.2352 0.3072 0.0566; neighbours 1 S at 2.01 Å
Volume 227.3 Å³ per formula unit, formation energy -75 kcal/mol